Lowest-energy products of mixtures of solids, 0 K (computed, from a machine-learned potential)

2 CeI3 + 3 Sr = 2 Ce + 3 SrI2   −4.04 ± 0.2 eV
MnF4 + CoF3: no products of lower energy found
ScI3 + HgI2: no products of lower energy found

* * *

Bond lengths by coordination number

| bond | neighbours | average length, median (Å) | average length, middle 80% (Å) | crystals | example |
| --- | --- | --- | --- | --- | --- |
| Ce–I | 4 | 3.31 | 3.31–3.41 | 4 | Ce3I |
| Ce–I | 6 | 3.08 | 3.07–3.08 | 14 | Cs2AgCeI6 |
| Ce–I | 8 | 3.30 | 3.27–3.31 | 5 | BaCeI4 |